Crystal structures (calculated, from a machine-learned potential, ±0.03 eV per atom)

### SiTe2
Space group P-3m1 (No. 164), 3 atoms in the conventional cell
Cell: a = 3.769 Å, c = 6.482 Å
Si ×1 at 0.0000 0.0000 0.0000; neighbours 6 Te at 2.70 Å
Te ×2 at 0.3333 0.6667 0.7541; neighbours 3 Si at 2.70 Å
Volume 79.7 Å³ per formula unit, formation energy 0.08 eV per formula unit

### Na12Zn4Nb2Si3P6O36
Space group P3c1 (No. 158), 126 atoms in the conventional cell
Cell: a = 8.981 Å, c = 21.315 Å
Na ×6 at 0.3176 0.3431 0.2441; neighbours 8 O at 2.32–2.91 Å
Na ×6 at 0.9518 0.6678 0.5808; neighbours 6 O at 2.38–2.48 Å
Na ×6 at 0.6651 0.0281 0.9114; neighbours 9 O at 2.24–3.01 Å
Na ×2 at 0.6667 0.3333 0.4949; neighbours 6 O at 2.43–2.45 Å
Na ×2 at 0.3333 0.6667 0.8299; neighbours 6 O at 2.34–2.50 Å
Na ×2 at 0.0000 0.0000 0.1599; neighbours 6 O at 2.33–2.43 Å
Nb ×2 at 0.3333 0.6667 0.9797; neighbours 6 O at 1.95–1.97 Å
Nb ×2 at 0.0000 0.0000 0.3152; neighbours 6 O at 1.89–2.08 Å
Zn ×2 at 0.6667 0.3333 0.3511; neighbours 6 O at 2.06–2.08 Å
Zn ×2 at 0.6667 0.3333 0.6487; neighbours 6 O at 2.07–2.20 Å
Zn ×2 at 0.3333 0.6667 0.6859; neighbours 6 O at 1.98–2.23 Å
Zn ×2 at 0.0000 0.0000 0.0126; neighbours 6 O at 1.95–2.32 Å
Si ×6 at 0.2987 0.9983 0.9205; neighbours 4 O at 1.58–1.70 Å
P ×6 at 0.9607 0.3232 0.2492; neighbours 4 O at 1.51–1.58 Å
P ×6 at 0.6240 0.6616 0.5881; neighbours 4 O at 1.51–1.59 Å
O ×6 at 0.8543 0.3045 0.3067; neighbours 1 P at 1.51 Å, 1 Zn at 2.06 Å, 2 Na at 2.43–2.91 Å
O ×6 at 0.4437 0.3053 0.6889; neighbours 1 P at 1.53 Å, 1 Zn at 2.07 Å, 2 Na at 2.48–2.85 Å
O ×6 at 0.5299 0.6583 0.6473; neighbours 1 P at 1.51 Å, 1 Zn at 1.98 Å, 1 Na at 2.32 Å
O ×6 at 0.1455 0.6515 0.0306; neighbours 1 P at 1.59 Å, 1 Nb at 1.95 Å, 1 Na at 2.95 Å
O ×6 at 0.2207 0.0430 0.9792; neighbours 1 Si at 1.58 Å, 1 Zn at 1.95 Å, 2 Na at 2.38–2.69 Å
O ×6 at 0.8065 0.9781 0.3584; neighbours 1 Si at 1.70 Å, 1 Nb at 1.89 Å, 3 Na at 2.77–3.00 Å
O ×6 at 0.6485 0.1413 0.4110; neighbours 1 Si at 1.58 Å, 1 Zn at 2.08 Å, 3 Na at 2.24–2.53 Å
O ×6 at 0.6418 0.5024 0.5803; neighbours 1 P at 1.53 Å, 1 Zn at 2.20 Å, 3 Na at 2.41–2.47 Å
O ×6 at 0.3503 0.4873 0.7538; neighbours 1 P at 1.53 Å, 1 Zn at 2.23 Å, 3 Na at 2.34–2.54 Å
O ×6 at 0.2807 0.8064 0.9223; neighbours 1 Si at 1.65 Å, 1 Nb at 1.97 Å, 3 Na at 2.42–3.01 Å
O ×6 at 0.0327 0.8281 0.0859; neighbours 1 P at 1.52 Å, 1 Zn at 2.32 Å, 3 Na at 2.33–2.47 Å
O ×6 at 0.9945 0.1666 0.2487; neighbours 1 P at 1.58 Å, 1 Nb at 2.08 Å, 3 Na at 2.43–2.64 Å
Volume 744.4 Å³ per formula unit, formation energy -160.16 eV per formula unit